LuVO3 polymorphs (calculated, ±0.8 kcal/mol)

1) Pm, 70.2 Å³ per formula unit, energy above the lowest 23.1 kcal/mol
   Lu: 6 O at 2.18–2.23 Å
   V: 5 O at 1.84–2.16 Å
   O: 1 V at 1.84 Å, 2 Lu at 2.21 Å
   O: 2 V at 2.00–2.16 Å, 2 Lu at 2.23 Å
   O: 2 V at 1.98 Å, 2 Lu at 2.18–2.21 Å

2) Pnma, 54.0 Å³ per formula unit, energy above the lowest 0.0 kcal/mol
   Lu: 8 O at 2.18–2.64 Å
   V: 6 O at 1.97–2.06 Å
   O: 2 V at 1.99 Å, 2 Lu at 2.18–2.24 Å
   O: 2 V at 1.97–2.06 Å, 3 Lu at 2.22–2.64 Å

---

LuWO4 polymorphs (±4 kJ/mol)

A) I4_1/a, 71.0 Å³ per formula unit, energy above the lowest 23.3 kJ/mol
   Lu: 8 O at 2.25–2.36 Å
   W: 8 O at 1.86–2.76 Å
   O: 2 W at 1.86–2.76 Å, 2 Lu at 2.25–2.36 Å
B) P2/c, 69.7 Å³ per formula unit, energy above the lowest 0.0 kJ/mol
   Lu: 8 O at 2.25–2.44 Å
   W: 6 O at 1.85–2.20 Å
   O: 2 W at 1.95–2.20 Å, 2 Lu at 2.28–2.44 Å
   O: 1 W at 1.85 Å, 2 Lu at 2.25–2.29 Å